Relaxed crystal structure (computed, ±4 kJ/mol per atom)

Li2U4W4O25
Space group C2/c (No. 15), 140 atoms in the conventional cell
Cell: a = 13.955 Å, b = 6.301 Å, c = 22.241 Å, β = 99.05 °
Li ×8; neighbours 4 O at 1.97–2.05 Å
U ×8; neighbours 7 O at 1.83–2.45 Å
U ×4; neighbours 7 O at 1.81–2.45 Å
U ×4; neighbours 6 O at 1.79–2.31 Å
W ×8; neighbours 6 O at 1.71–2.40 Å
W ×8; neighbours 6 O at 1.72–2.57 Å
O ×8; neighbours 1 U at 1.79 Å, 1 Li at 2.05 Å
O ×8; neighbours 1 W at 1.81 Å, 1 U at 2.20 Å
O ×8; neighbours 2 W at 1.88–2.10 Å, 1 U at 2.41 Å
O ×8; neighbours 2 U at 1.86–2.31 Å
O ×8; neighbours 1 W at 1.90 Å, 2 U at 2.27–2.45 Å
O ×8; neighbours 1 W at 1.87 Å, 1 U at 2.12 Å
O ×8; neighbours 1 W at 1.89 Å, 2 U at 2.34–2.37 Å
O ×8; neighbours 1 W at 1.71 Å, 1 Li at 1.97 Å
O ×8; neighbours 1 W at 1.72 Å, 1 Li at 1.97 Å
O ×8; neighbours 1 U at 1.81 Å, 1 W at 2.57 Å
O ×4; neighbours 2 W at 1.98 Å, 1 U at 2.45 Å
O ×8; neighbours 1 W at 1.87 Å, 1 Li at 2.01 Å, 1 U at 2.27 Å
O ×8; neighbours 1 U at 1.83 Å, 1 W at 2.40 Å
Volume 482.9 Å³ per formula unit, formation energy -9225 kJ/mol